# Crystal structure (calculated, ±3 kJ/mol per atom)

### RbMg14HfO15
Space group Pmm2 (No. 25), 31 atoms in the conventional cell
Cell: a = 4.105 Å, b = 8.330 Å, c = 11.126 Å
Rb ×1 at 0.0000 0.5000 0.9365; neighbours 5 O at 2.66–2.95 Å
Hf ×1 at 0.0000 0.0000 0.0411; neighbours 5 O at 1.98–2.69 Å
Mg ×1 at 0.0000 0.5000 0.4724; neighbours 6 O at 1.97–2.21 Å
Mg ×1 at 0.0000 0.0000 0.4662; neighbours 5 O at 2.04–2.06 Å
Mg ×2 at 0.5000 0.2716 0.1001; neighbours 5 O at 1.91–2.27 Å
Mg ×2 at 0.5000 0.2486 0.4746; neighbours 6 O at 2.05–2.15 Å
Mg ×1 at 0.5000 0.5000 0.6573; neighbours 5 O at 2.01–2.07 Å
Mg ×1 at 0.5000 0.0000 0.6812; neighbours 3 O at 2.10–2.28 Å
Mg ×1 at 0.5000 0.5000 0.2764; neighbours 6 O at 2.06–2.23 Å
Mg ×1 at 0.5000 0.0000 0.2817; neighbours 6 O at 2.05–2.24 Å
Mg ×2 at 0.0000 0.2551 0.6636; neighbours 4 O at 2.04–2.08 Å
Mg ×2 at 0.0000 0.2562 0.2801; neighbours 6 O at 2.04–2.19 Å
O ×1 at 0.0000 0.5000 0.6712; neighbours 5 Mg at 2.04–2.21 Å, 1 Rb at 2.95 Å
O ×1 at 0.0000 0.5000 0.2957; neighbours 5 Mg at 1.97–2.06 Å
O ×1 at 0.0000 0.0000 0.2827; neighbours 5 Mg at 2.04–2.13 Å, 1 Hf at 2.69 Å
O ×2 at 0.5000 0.2514 0.6672; neighbours 5 Mg at 2.05–2.14 Å
O ×2 at 0.5000 0.2480 0.2815; neighbours 6 Mg at 2.03–2.15 Å
O ×1 at 0.5000 0.5000 0.0891; neighbours 3 Mg at 1.91–2.08 Å, 2 Rb at 2.66 Å
O ×1 at 0.5000 0.0000 0.0802; neighbours 2 Hf at 2.10 Å, 3 Mg at 2.24–2.27 Å
O ×1 at 0.5000 0.5000 0.4770; neighbours 6 Mg at 2.01–2.23 Å
O ×1 at 0.5000 0.0000 0.4764; neighbours 6 Mg at 2.06–2.28 Å
O ×2 at 0.0000 0.2297 0.0883; neighbours 1 Hf at 1.98 Å, 3 Mg at 2.09–2.15 Å, 1 Rb at 2.81 Å
O ×2 at 0.0000 0.2472 0.4771; neighbours 6 Mg at 2.05–2.19 Å
Volume 380.5 Å³ per formula unit, formation energy -8287 kJ/mol

* * *

# Crystal structures (±1.2 kcal/mol per atom)

### Tb2InGe2
Space group P4/mbm (No. 127), 10 atoms in the conventional cell
Cell: a = 7.271 Å, c = 4.207 Å
Tb ×4 at 0.6775 0.1775 0.5000; neighbours 6 Ge at 2.94–3.06 Å, 4 In at 3.40 Å, 7 Tb at 3.65–4.21 Å
In ×2 at 0.0000 0.0000 0.0000; neighbours 4 Ge at 2.89 Å, 8 Tb at 3.40 Å
Ge ×4 at 0.3778 0.1222 0.0000; neighbours 1 Ge at 2.51 Å, 2 In at 2.89 Å, 6 Tb at 2.94–3.06 Å
Volume 111.2 Å³ per formula unit, formation energy -97 kcal/mol

### VOF
Space group Fdd2 (No. 43), 48 atoms in the conventional cell
Cell: a = 7.879 Å, b = 9.584 Å, c = 6.303 Å
V ×16 at 0.3004 0.9863 0.9660; neighbours 4 O at 1.99–2.04 Å, 3 F at 2.06–2.13 Å
O ×16 at 0.5162 0.8702 0.9904; neighbours 4 V at 1.99–2.04 Å
F ×16 at 0.0896 0.8629 0.9185; neighbours 3 V at 2.06–2.13 Å
Volume 29.7 Å³ per formula unit, formation energy -195 kcal/mol

### NaTh2P3O12
Space group C2/c (No. 15), 72 atoms in the conventional cell
Cell: a = 17.272 Å, b = 6.775 Å, c = 8.082 Å, β = 100.96 °
Na ×4 at 0.5000 0.1122 0.7500; neighbours 6 O at 2.56–2.92 Å
Th ×8 at 0.8465 0.9087 0.9641; neighbours 9 O at 2.32–2.60 Å
P ×8 at 0.6868 0.9153 0.6883; neighbours 4 O at 1.51–1.56 Å
P ×4 at 0.5000 0.6032 0.7500; neighbours 4 O at 1.52–1.55 Å
O ×8 at 0.8644 0.5988 0.8343; neighbours 1 P at 1.52 Å, 1 Th at 2.39 Å, 1 Na at 2.56 Å
O ×8 at 0.9277 0.9679 0.7499; neighbours 1 P at 1.55 Å, 2 Th at 2.46–2.60 Å, 1 Na at 2.71 Å
O ×8 at 0.7006 0.8499 0.8763; neighbours 1 P at 1.56 Å, 2 Th at 2.41–2.52 Å
O ×8 at 0.6519 0.7488 0.5732; neighbours 1 P at 1.51 Å, 1 Th at 2.32 Å
O ×8 at 0.7729 0.9589 0.6713; neighbours 1 P at 1.55 Å, 2 Th at 2.46–2.49 Å
O ×8 at 0.5239 0.7254 0.9099; neighbours 1 P at 1.52 Å, 1 Th at 2.45 Å, 1 Na at 2.92 Å
Volume 232.1 Å³ per formula unit, formation energy -1336 kcal/mol

### CrC32O5
Space group P1 (No. 1), 152 atoms in the conventional cell
Cell: a = 7.910 Å, b = 14.775 Å, c = 15.000 Å, α = 87.58 °, β = 77.40 °, γ = 85.97 °
Cr: neighbours 4 to 5 O at 1.93–2.29 Å, 1 C at 2.06–2.18 Å
C: neighbours 1 to 3 C at 1.21–1.52 Å, 0 to 1 Cr at 2.06–2.18 Å, 0 to 2 O at 1.15–1.27 Å
O: neighbours 1 C at 1.15–1.27 Å, 0 to 2 Cr at 1.93–2.29 Å
Volume 426.5 Å³ per formula unit, formation energy 476 kcal/mol